Relaxed crystal structures (calculated, ±5 kJ/mol per atom)

K2CeAg3Te4
Space group Pnma (No. 62), 40 atoms in the conventional cell
Cell: a = 17.008 Å, b = 4.570 Å, c = 15.166 Å
K ×4 at 0.4184 0.7500 0.1019; neighbours 7 Te at 3.48–3.81 Å, 5 K at 3.71–4.74 Å, 3 Ag at 3.86–4.04 Å, 2 Ce at 4.62–5.05 Å
K ×4 at 0.6146 0.2500 0.6563; neighbours 6 Te at 3.46–3.50 Å, 6 Ag at 3.63–3.68 Å, 3 K at 3.71–4.57 Å, 2 Ce at 4.46–4.53 Å
Ce ×4 at 0.8561 0.2500 0.7712; neighbours 6 Te at 3.15–3.26 Å, 6 Ag at 3.77–3.87 Å, 4 K at 4.46–5.05 Å, 2 Ce at 4.57 Å
Ag ×4 at 0.4692 0.7500 0.5676; neighbours 4 Te at 2.77–2.92 Å, 3 Ag at 3.24–3.38 Å, 3 K at 3.63–3.68 Å, 2 Ce at 3.86 Å
Ag ×4 at 0.2754 0.7500 0.9043; neighbours 4 Te at 2.79–3.06 Å, 2 Ag at 3.23 Å, 3 K at 3.68–3.86 Å, 2 Ce at 3.77 Å
Ag ×4 at 0.7286 0.2500 0.4543; neighbours 4 Te at 2.80–2.93 Å, 3 Ag at 3.23–3.38 Å, 3 K at 3.63–4.04 Å, 2 Ce at 3.87 Å
Te ×4 at 0.7245 0.7500 0.7772; neighbours 2 Ag at 2.80–2.89 Å, 2 Ce at 3.20 Å, 4 K at 3.47–3.81 Å
Te ×4 at 0.9826 0.7500 0.7506; neighbours 1 Ag at 2.77 Å, 2 Ce at 3.15 Å, 4 K at 3.50–3.63 Å
Te ×4 at 0.3637 0.2500 0.9397; neighbours 3 Ag at 2.79–2.80 Å, 1 Ce at 3.20 Å, 3 K at 3.48–3.76 Å
Te ×4 at 0.8753 0.2500 0.9853; neighbours 6 Ag at 2.90–3.06 Å, 1 Ce at 3.26 Å, 2 K at 3.46 Å
Volume 294.7 Å³ per formula unit, formation energy -903 kJ/mol

---

MgCeAg2
Space group Fm-3m (No. 225), 16 atoms in the conventional cell
Cell: a = 7.136 Å
Ce ×4 at 0.5000 0.0000 0.0000; neighbours 8 Ag at 3.09 Å, 6 Mg at 3.57 Å, 12 Ce at 5.05 Å
Mg ×4 at 0.0000 0.5000 0.5000; neighbours 8 Ag at 3.09 Å, 6 Ce at 3.57 Å
Ag ×8 at 0.2500 0.2500 0.2500; neighbours 4 Mg at 3.09 Å, 4 Ce at 3.09 Å, 6 Ag at 3.57 Å
Volume 90.9 Å³ per formula unit, formation energy -86 kJ/mol
Same arrangement of atoms: TbErIr2, AcRh2Tl, DyErRu2

* * *

Relaxed crystal structures (±0.03 eV/atom)

AgCeP4O12
Space group P2_1/c (No. 14), 72 atoms in the conventional cell
Cell: a = 7.256 Å, b = 13.088 Å, c = 12.268 Å, β = 125.74 °
Ce ×4 at 0.9622 0.2143 0.9760; neighbours 8 O at 2.41–2.52 Å
Ag ×4 at 0.5667 0.2226 0.0668; neighbours 5 O at 2.45–2.67 Å
P ×4 at 0.4933 0.0985 0.2468; neighbours 4 O at 1.49–1.59 Å
P ×4 at 0.1609 0.3722 0.8073; neighbours 4 O at 1.48–1.59 Å
P ×4 at 0.9290 0.4123 0.1955; neighbours 4 O at 1.48–1.60 Å
P ×4 at 0.3820 0.1136 0.7621; neighbours 4 O at 1.48–1.59 Å
O ×4 at 0.1774 0.2878 0.8940; neighbours 1 P at 1.49 Å, 1 Ag at 2.49 Å, 1 Ce at 2.49 Å
O ×4 at 0.9801 0.3688 0.6609; neighbours 1 P at 1.48 Å, 1 Ce at 2.45 Å
O ×4 at 0.5825 0.9856 0.2969; neighbours 2 P at 1.58 Å
O ×4 at 0.5911 0.1402 0.8962; neighbours 1 P at 1.49 Å, 1 Ag at 2.45 Å, 1 Ce at 2.46 Å
O ×4 at 0.2858 0.1918 0.6551; neighbours 1 P at 1.48 Å, 1 Ce at 2.41 Å
O ×4 at 0.3070 0.1015 0.1005; neighbours 1 P at 1.49 Å, 1 Ce at 2.51 Å, 1 Ag at 2.67 Å
O ×4 at 0.8508 0.5235 0.1303; neighbours 2 P at 1.59 Å
O ×4 at 0.6947 0.1652 0.2952; neighbours 1 P at 1.50 Å, 1 Ce at 2.48 Å, 1 Ag at 2.50 Å
O ×4 at 0.4046 0.1220 0.3356; neighbours 2 P at 1.59 Å
O ×4 at 0.1987 0.4219 0.2863; neighbours 2 P at 1.59 Å
O ×4 at 0.8473 0.3402 0.0821; neighbours 1 P at 1.49 Å, 1 Ag at 2.47 Å, 1 Ce at 2.52 Å
O ×4 at 0.8599 0.3939 0.2863; neighbours 1 P at 1.48 Å, 1 Ce at 2.44 Å
Volume 236.4 Å³ per formula unit, formation energy -2.579 eV/atom

---

AgCeS2O9
Space group P3_121 (No. 152), 39 atoms in the conventional cell
Cell: a = 6.873 Å, c = 12.873 Å
Ce ×3 at 0.5690 0.5690 0.0000; neighbours 9 O at 2.09–2.47 Å
Ag ×3 at 0.4455 0.0000 0.8333; neighbours 6 O at 2.39–2.63 Å
S ×6 at 0.0094 0.4379 0.9054; neighbours 4 O at 1.46–1.49 Å
O ×6 at 0.1744 0.4092 0.9646; neighbours 1 S at 1.46 Å, 1 Ce at 2.41 Å
O ×6 at 0.8595 0.4617 0.9782; neighbours 1 S at 1.46 Å, 1 Ce at 2.47 Å, 1 Ag at 2.63 Å
O ×6 at 0.1224 0.6326 0.8334; neighbours 1 S at 1.49 Å, 1 Ag at 2.39 Å, 1 Ce at 2.46 Å
O ×6 at 0.8785 0.2457 0.8340; neighbours 1 S at 1.49 Å, 1 Ce at 2.43 Å, 1 Ag at 2.59 Å
O ×3 at 0.8735 0.8735 0.0000; neighbours 1 Ce at 2.09 Å
Volume 175.6 Å³ per formula unit, formation energy -1.742 eV/atom